Lowest-energy products of mixtures of solids, 0 K (computed, machine-learned potential)

PBr5 + RhBr3: no products of lower energy found

Cr2O3 + 2 Tm ⟶ 2 Cr + Tm2O3
Formation energies (eV): Cr2O3 -11.75; Tm 0.00; Cr 0.00; Tm2O3 -19.70.
ΔE = 2×(0.00) + 1×(-19.70) − 1×(-11.75) − 2×(0.00) = -7.95 ± 0.14 eV

Tl2Te + MnTe: no products of lower energy found